Relaxed crystal structures (computed, from a machine-learned potential, ±0.05 eV per atom)

SmAu2Tl
Space group Fm-3m (No. 225), 16 atoms in the conventional cell
Cell: a = 7.009 Å
Sm ×4 at 0.5000 0.5000 0.5000
Tl ×4 at 0.0000 0.0000 0.0000
Au ×8 at 0.7500 0.7500 0.7500
Volume 86.1 Å³ per formula unit, formation energy -2.29 eV per formula unit

---

YbSmAu2
Space group Fm-3m (No. 225), 16 atoms in the conventional cell
Cell: a = 7.172 Å
Yb ×4 at 0.5000 0.0000 0.5000
Sm ×4 at 0.0000 0.0000 0.5000
Au ×8 at 0.2500 0.7500 0.7500
Volume 92.2 Å³ per formula unit, formation energy -3.13 eV per formula unit

---

AuSn2
Space group Pbca (No. 61), 24 atoms in the conventional cell
Cell: a = 6.831 Å, b = 6.965 Å, c = 11.795 Å
Sn ×8 at 0.1296 0.5298 0.8258
Sn ×8 at 0.3551 0.2542 0.5866
Au ×8 at 0.0107 0.8938 0.8834
Volume 70.2 Å³ per formula unit, formation energy -0.36 eV per formula unit

---

AuSn
Space group P-1 (No. 2), 4 atoms in the conventional cell
Cell: a = 3.917 Å, b = 4.018 Å, c = 5.610 Å, α = 92.10 °, β = 92.96 °, γ = 90.02 °
Sn ×2 at 0.2485 0.7480 0.7510
Au ×2 at 0.2516 0.7521 0.2510
Volume 44.1 Å³ per formula unit, formation energy -0.09 eV per formula unit

* * *

Relaxed crystal structure

### AuSn4
Space group Ccce (No. 68), 20 atoms in the conventional cell, origin choice 2
Cell: a = 6.507 Å, b = 11.643 Å, c = 6.475 Å
Sn ×16 at 0.6628 0.1199 0.9147; neighbours 2 Au at 2.85–2.87 Å, 7 Sn at 3.01–3.44 Å
Au ×4 at 0.0000 0.2500 0.7500; neighbours 8 Sn at 2.85–2.87 Å
Volume 122.7 Å³ per formula unit, formation energy -0.20 eV per formula unit